Crystal structures (computed, ±5 kJ/mol per atom)

### RbEu3
Space group I4/mmm (No. 139), 8 atoms in the conventional cell
Cell: a = 6.055 Å, c = 12.204 Å
Rb ×2 at 0.5000 0.5000 0.5000; neighbours 12 Eu at 4.28–4.30 Å
Eu ×4 at 0.5000 0.0000 0.7500; neighbours 8 Eu at 4.28–4.30 Å, 4 Rb at 4.30 Å
Eu ×2 at 0.0000 0.0000 0.5000; neighbours 4 Rb at 4.28 Å, 8 Eu at 4.30 Å
Volume 223.7 Å³ per formula unit, formation energy 67 kJ/mol
Same arrangement of atoms: Ca3Mg, Ti3In, AgTl3, KPm3

---

### RbEuSiS4
Space group P2_12_12_1 (No. 19), 28 atoms in the conventional cell
Cell: a = 6.399 Å, b = 6.614 Å, c = 16.871 Å
Rb ×4 at 0.5255 0.4942 0.4674; neighbours 9 S at 3.28–4.20 Å
Eu ×4 at 0.2092 0.0237 0.2742; neighbours 7 S at 2.81–2.97 Å
Si ×4 at 0.2896 0.4871 0.1626; neighbours 4 S at 2.09–2.12 Å
S ×4 at 0.4298 0.7465 0.6406; neighbours 1 Si at 2.12 Å, 2 Eu at 2.86–2.91 Å, 2 Rb at 3.42–3.60 Å
S ×4 at 0.1063 0.7524 0.1490; neighbours 1 Si at 2.12 Å, 2 Eu at 2.84 Å, 2 Rb at 3.46–3.57 Å
S ×4 at 0.0490 0.0114 0.9128; neighbours 1 Si at 2.09 Å, 1 Eu at 2.81 Å, 4 Rb at 3.39–4.20 Å
S ×4 at 0.8862 0.0614 0.7187; neighbours 1 Si at 2.12 Å, 2 Eu at 2.81–2.97 Å, 1 Rb at 3.28 Å
Volume 178.5 Å³ per formula unit, formation energy −1035 kJ/mol

---

### EuRe2
Space group P6_3/mmc (No. 194), 12 atoms in the conventional cell
Cell: a = 5.424 Å, c = 8.836 Å
Eu ×4 at 0.6667 0.3333 0.9375; neighbours 12 Re at 3.16–3.18 Å, 4 Eu at 3.31 Å
Re ×2 at 0.0000 0.0000 0.0000; neighbours 6 Re at 2.73 Å, 6 Eu at 3.18 Å
Re ×6 at 0.1701 0.3402 0.7500; neighbours 6 Re at 2.66–2.77 Å, 6 Eu at 3.16–3.18 Å
Volume 56.3 Å³ per formula unit, formation energy 69 kJ/mol
Same arrangement of atoms: SmRe2, TbTc2, LuRu2, KAg2

---

### EuRh2Si2
Space group I4/mmm (No. 139), 10 atoms in the conventional cell
Cell: a = 4.082 Å, c = 10.134 Å
Eu ×2 at 0.5000 0.5000 0.5000; neighbours 10 Si at 3.17–3.76 Å, 8 Rh at 3.25 Å, 4 Eu at 4.08 Å
Si ×4 at 0.5000 0.5000 0.1286; neighbours 4 Rh at 2.38 Å, 1 Si at 2.61 Å, 5 Eu at 3.17–3.76 Å
Rh ×4 at 0.0000 0.5000 0.2500; neighbours 4 Si at 2.38 Å, 4 Rh at 2.89 Å, 4 Eu at 3.25 Å
Volume 84.4 Å³ per formula unit, formation energy −462 kJ/mol
Same arrangement of atoms: GdRh2Ge2, SrRu2Ge2, ErFe2Si2, SrCu2Si2

---

### SmEuRh2
Space group Fm-3m (No. 225), 16 atoms in the conventional cell
Cell: a = 6.888 Å
Sm ×4 at 0.5000 0.0000 0.5000; neighbours 8 Rh at 2.98 Å, 6 Eu at 3.44 Å, 12 Sm at 4.87 Å
Eu ×4 at 0.0000 0.5000 0.0000; neighbours 8 Rh at 2.98 Å, 6 Sm at 3.44 Å, 12 Eu at 4.87 Å
Rh ×8 at 0.7500 0.7500 0.2500; neighbours 4 Eu at 2.98 Å, 4 Sm at 2.98 Å, 6 Rh at 3.44 Å
Volume 81.7 Å³ per formula unit, formation energy −193 kJ/mol
Same arrangement of atoms: DyHoRu2

---

### EuRh2Sn
Space group Fm-3m (No. 225), 16 atoms in the conventional cell
Cell: a = 6.616 Å
Eu ×4 at 0.5000 0.0000 0.0000; neighbours 8 Rh at 2.86 Å, 6 Sn at 3.31 Å, 12 Eu at 4.68 Å
Sn ×4 at 0.0000 0.0000 0.0000; neighbours 8 Rh at 2.86 Å, 6 Eu at 3.31 Å
Rh ×8 at 0.7500 0.7500 0.2500; neighbours 4 Sn at 2.86 Å, 4 Eu at 2.86 Å, 6 Rh at 3.31 Å
Volume 72.4 Å³ per formula unit, formation energy −204 kJ/mol
Same arrangement of atoms: PaTc2Ge, HoThTc2, LuUTc2

Crystal structures (±0.05 eV/atom)

### Eu2RhZn
Space group Fm-3m (No. 225), 16 atoms in the conventional cell
Cell: a = 7.227 Å
Eu ×8 at 0.7500 0.2500 0.2500; neighbours 4 Rh at 3.13 Å, 4 Zn at 3.13 Å, 6 Eu at 3.61 Å
Zn ×4 at 0.0000 0.5000 0.0000; neighbours 8 Eu at 3.13 Å
Rh ×4 at 0.0000 0.0000 0.0000; neighbours 8 Eu at 3.13 Å
Volume 94.4 Å³ per formula unit, formation energy -0.215 eV/atom
Same arrangement of atoms: LiBeAu2, Pr2HgSn, Ho2PtCu, Nd2ZnGa

### EuRu2Si2
Space group I4/mmm (No. 139), 10 atoms in the conventional cell
Cell: a = 4.193 Å, c = 9.620 Å
Eu ×2 at 0.5000 0.5000 0.5000; neighbours 8 Ru at 3.19 Å, 10 Si at 3.24–3.50 Å, 4 Eu at 4.19 Å
Si ×4 at 0.5000 0.5000 0.8642; neighbours 4 Ru at 2.37 Å, 1 Si at 2.61 Å, 5 Eu at 3.24–3.50 Å
Ru ×4 at 0.0000 0.5000 0.7500; neighbours 4 Si at 2.37 Å, 4 Ru at 2.97 Å, 4 Eu at 3.19 Å
Volume 84.6 Å³ per formula unit, formation energy -0.695 eV/atom
Same arrangement of atoms: EuPd2As2, TmNi2Si2, ErRu2P2, NdNi2Si2

### Eu3S4
Space group I-43d (No. 220), 28 atoms in the conventional cell
Cell: a = 8.448 Å
Eu ×12 at 0.2500 0.3750 0.0000; neighbours 8 S at 2.83–3.03 Å
S ×16 at 0.1775 0.6775 0.8225; neighbours 6 Eu at 2.83–3.03 Å
Volume 150.7 Å³ per formula unit, formation energy -2.172 eV/atom
Same arrangement of atoms: Tb3Se4, Nd3S4, Pr3Se4, La3S4

### Eu3S
Space group P2_1/m (No. 11), 8 atoms in the conventional cell
Cell: a = 7.374 Å, b = 3.873 Å, c = 9.937 Å, β = 92.87 °
Eu ×2 at 0.3779 0.2500 0.1726; neighbours 2 S at 3.21 Å
Eu ×2 at 0.8912 0.2500 0.1565; neighbours 2 S at 2.97 Å
Eu ×2 at 0.2455 0.2500 0.5282; neighbours 3 S at 2.94–3.04 Å
S ×2 at 0.1070 0.7500 0.3249; neighbours 7 Eu at 2.94–3.21 Å
Volume 141.7 Å³ per formula unit, formation energy -1.061 eV/atom